Relaxed crystal structures (computed, machine-learned potential, ±0.7 kcal/mol per atom)

### Li3Fe8B8O24
Space group P1 (No. 1), 43 atoms in the conventional cell
Cell: a = 5.181 Å, b = 8.947 Å, c = 11.070 Å, α = 113.12 °, β = 102.62 °, γ = 90.45 °
Li ×1 at 0.7255 0.0856 0.8387; neighbours 4 O at 1.86–2.09 Å
Li ×1 at 0.0210 0.3465 0.3403; neighbours 4 O at 1.86–2.09 Å
Li ×1 at 0.2380 0.5862 0.8472; neighbours 4 O at 1.87–2.09 Å
Fe ×1 at 0.9887 0.9697 0.6240; neighbours 5 O at 1.86–2.10 Å
Fe ×1 at 0.7274 0.0535 0.1194; neighbours 5 O at 1.87–2.16 Å
Fe ×1 at 0.5415 0.5354 0.3673; neighbours 5 O at 1.92–2.14 Å
Fe ×1 at 0.7444 0.4298 0.8718; neighbours 5 O at 1.92–2.16 Å
Fe ×1 at 0.2305 0.5641 0.1205; neighbours 5 O at 1.85–2.11 Å
Fe ×1 at 0.4892 0.4738 0.6187; neighbours 5 O at 1.87–2.08 Å
Fe ×1 at 0.0212 0.0153 0.3705; neighbours 5 O at 1.85–2.04 Å
Fe ×1 at 0.2509 0.9317 0.8772; neighbours 5 O at 1.92–2.10 Å
B ×1 at 0.9799 0.3062 0.6229; neighbours 3 O at 1.35–1.39 Å
B ×1 at 0.7217 0.7261 0.1180; neighbours 3 O at 1.34–1.40 Å
B ×1 at 0.5152 0.1892 0.3710; neighbours 3 O at 1.34–1.41 Å
B ×1 at 0.7645 0.7648 0.8712; neighbours 3 O at 1.34–1.41 Å
B ×1 at 0.4823 0.8102 0.6282; neighbours 3 O at 1.35–1.38 Å
B ×1 at 0.2374 0.2314 0.1270; neighbours 3 O at 1.36 Å
B ×1 at 0.0420 0.6847 0.3715; neighbours 3 O at 1.35–1.40 Å
B ×1 at 0.2574 0.2664 0.8725; neighbours 3 O at 1.35–1.40 Å
O ×1 at 0.9890 0.2161 0.1461; neighbours 1 B at 1.36 Å, 1 Fe at 1.87 Å, 1 Li at 1.97 Å
O ×1 at 0.8593 0.8826 0.1738; neighbours 1 B at 1.40 Å, 2 Fe at 1.93–2.00 Å
O ×1 at 0.8615 0.5933 0.0755; neighbours 1 B at 1.37 Å, 2 Fe at 1.91–2.10 Å
O ×1 at 0.9126 0.5536 0.3720; neighbours 1 B at 1.35 Å, 1 Li at 1.86 Å, 1 Fe at 1.92 Å
O ×1 at 0.9532 0.8393 0.4241; neighbours 1 B at 1.40 Å, 2 Fe at 1.94–2.02 Å
O ×1 at 0.7620 0.1728 0.3352; neighbours 1 B at 1.41 Å, 1 Li at 2.02 Å, 2 Fe at 2.04–2.16 Å
O ×1 at 0.7426 0.3368 0.6600; neighbours 1 B at 1.38 Å, 2 Fe at 1.91–2.16 Å
O ×1 at 0.4567 0.7099 0.1006; neighbours 1 B at 1.34 Å, 1 Fe at 1.85 Å
O ×1 at 0.3631 0.3827 0.1598; neighbours 1 B at 1.37 Å, 2 Fe at 1.93–2.14 Å
O ×1 at 0.5417 0.6526 0.5708; neighbours 1 B at 1.37 Å, 2 Fe at 1.91–2.08 Å
O ×1 at 0.6533 0.9382 0.6499; neighbours 1 B at 1.35 Å, 1 Fe at 1.86 Å, 1 Li at 1.93 Å
O ×1 at 0.3678 0.0946 0.0785; neighbours 1 B at 1.38 Å, 2 Fe at 1.89–2.07 Å
O ×1 at 0.6622 0.9166 0.9194; neighbours 1 B at 1.41 Å, 2 Fe at 2.01–2.10 Å, 1 Li at 2.09 Å
O ×1 at 0.3627 0.0608 0.3606; neighbours 1 B at 1.34 Å, 1 Fe at 1.85 Å
O ×1 at 0.4278 0.3445 0.4140; neighbours 1 B at 1.40 Å, 2 Fe at 2.05–2.08 Å, 1 Li at 2.09 Å
O ×1 at 0.5919 0.6234 0.8245; neighbours 1 B at 1.39 Å, 1 Li at 1.95 Å, 2 Fe at 2.08–2.11 Å
O ×1 at 0.5167 0.2584 0.8709; neighbours 1 B at 1.35 Å, 1 Li at 1.86 Å, 1 Fe at 1.92 Å
O ×1 at 0.2636 0.6737 0.3202; neighbours 1 B at 1.38 Å, 2 Fe at 2.00–2.02 Å
O ×1 at 0.2491 0.8406 0.6705; neighbours 1 B at 1.38 Å, 2 Fe at 1.90–2.10 Å
O ×1 at 0.0395 0.1456 0.5689; neighbours 1 B at 1.39 Å, 2 Fe at 1.93–2.02 Å
O ×1 at 0.1534 0.4317 0.6420; neighbours 1 B at 1.35 Å, 1 Fe at 1.87 Å, 1 Li at 2.09 Å
O ×1 at 0.1481 0.4144 0.9117; neighbours 1 B at 1.39 Å, 1 Li at 2.02 Å, 2 Fe at 2.06–2.11 Å
O ×1 at 0.0897 0.1232 0.8310; neighbours 1 B at 1.40 Å, 1 Li at 1.94 Å, 2 Fe at 2.10 Å
O ×1 at 0.0226 0.7571 0.8703; neighbours 1 B at 1.34 Å, 1 Li at 1.87 Å, 1 Fe at 1.92 Å
Volume 458.0 Å³ per formula unit, formation energy -2148 kcal/mol

### Li3FeB2O6
Space group P-1 (No. 2), 24 atoms in the conventional cell
Cell: a = 4.965 Å, b = 6.175 Å, c = 7.872 Å, α = 75.23 °, β = 89.46 °, γ = 89.65 °
Li ×2 at 0.1676 0.7588 0.8901; neighbours 4 O at 1.90–1.98 Å
Li ×2 at 0.8243 0.5345 0.7606; neighbours 4 O at 1.89–2.16 Å
Li ×2 at 0.3227 0.5990 0.5738; neighbours 4 O at 1.91–2.04 Å
Fe ×2 at 0.3512 0.9481 0.2312; neighbours 4 O at 1.84–1.92 Å
B ×2 at 0.8361 0.8236 0.4138; neighbours 3 O at 1.34–1.40 Å
B ×2 at 0.6636 0.6689 0.0727; neighbours 3 O at 1.34–1.41 Å
O ×2 at 0.7805 0.7796 0.9120; neighbours 1 B at 1.40 Å, 1 Fe at 1.89 Å, 2 Li at 1.93–2.16 Å
O ×2 at 0.1162 0.8240 0.4116; neighbours 1 B at 1.39 Å, 1 Fe at 1.84 Å, 1 Li at 1.93 Å
O ×2 at 0.6965 0.6693 0.5325; neighbours 1 B at 1.34 Å, 3 Li at 1.89–2.04 Å
O ×2 at 0.3941 0.7264 0.1007; neighbours 1 B at 1.41 Å, 1 Fe at 1.92 Å, 2 Li at 1.98–2.02 Å
O ×2 at 0.2033 0.4913 0.8122; neighbours 1 B at 1.34 Å, 3 Li at 1.91–1.93 Å
O ×2 at 0.2899 0.0150 0.7190; neighbours 1 B at 1.40 Å, 1 Fe at 1.86 Å, 1 Li at 1.90 Å
Volume 116.7 Å³ per formula unit, formation energy -666 kcal/mol

### LiFe2B2O6
Space group P1 (No. 1), 44 atoms in the conventional cell
Cell: a = 5.187 Å, b = 8.894 Å, c = 11.062 Å, α = 66.50 °, β = 77.67 °, γ = 89.56 °
Li ×1 at 0.8488 0.1854 0.6290; neighbours 5 O at 1.89–2.32 Å
Li ×1 at 0.6470 0.3069 0.3851; neighbours 5 O at 1.89–2.36 Å
Li ×1 at 0.3997 0.0452 0.9143; neighbours 4 O at 1.94–2.00 Å
Li ×1 at 0.0980 0.4493 0.0967; neighbours 4 O at 1.94–2.00 Å
Fe ×1 at 0.5915 0.2565 0.1363; neighbours 5 O at 1.88–2.05 Å
Fe ×1 at 0.9064 0.2382 0.8747; neighbours 5 O at 1.89–2.05 Å
Fe ×1 at 0.1527 0.1401 0.3875; neighbours 5 O at 1.96–2.16 Å
Fe ×1 at 0.3446 0.3548 0.6232; neighbours 5 O at 1.96–2.16 Å
Fe ×1 at 0.6518 0.6536 0.3683; neighbours 5 O at 1.83–2.04 Å
Fe ×1 at 0.8460 0.8410 0.6423; neighbours 5 O at 1.83–2.05 Å
Fe ×1 at 0.1025 0.7804 0.1333; neighbours 5 O at 1.95–2.19 Å
Fe ×1 at 0.3950 0.7142 0.8775; neighbours 5 O at 1.95–2.19 Å
B ×1 at 0.3605 0.0168 0.6311; neighbours 3 O at 1.37–1.39 Å
B ×1 at 0.1174 0.1127 0.1237; neighbours 3 O at 1.33–1.40 Å
B ×1 at 0.8383 0.5193 0.6287; neighbours 3 O at 1.34–1.41 Å
B ×1 at 0.5928 0.5908 0.1349; neighbours 3 O at 1.38 Å
B ×1 at 0.1372 0.4780 0.3795; neighbours 3 O at 1.37–1.39 Å
B ×1 at 0.3805 0.3819 0.8871; neighbours 3 O at 1.33–1.40 Å
B ×1 at 0.6593 0.9753 0.3821; neighbours 3 O at 1.34–1.41 Å
B ×1 at 0.9050 0.9040 0.8757; neighbours 3 O at 1.38 Å
O ×1 at 0.8850 0.1487 0.0784; neighbours 1 B at 1.39 Å, 2 Fe at 1.92–2.05 Å
O ×1 at 0.5543 0.1302 0.3372; neighbours 1 B at 1.41 Å, 1 Li at 1.94 Å, 2 Fe at 2.02–2.05 Å
O ×1 at 0.7821 0.0474 0.8619; neighbours 1 B at 1.39 Å, 1 Fe at 1.89 Å, 2 Li at 1.94–2.32 Å
O ×1 at 0.4998 0.1584 0.6104; neighbours 1 B at 1.37 Å, 2 Li at 1.89–2.26 Å, 1 Fe at 1.96 Å
O ×1 at 0.1087 0.0259 0.6048; neighbours 1 B at 1.39 Å, 2 Fe at 2.00–2.16 Å, 1 Li at 2.01 Å
O ×1 at 0.2076 0.2208 0.1723; neighbours 1 B at 1.40 Å, 2 Fe at 1.95–2.15 Å, 1 Li at 2.00 Å
O ×1 at 0.7160 0.4476 0.1480; neighbours 1 B at 1.39 Å, 1 Fe at 1.88 Å, 2 Li at 1.94–2.36 Å
O ×1 at 0.9432 0.3644 0.6738; neighbours 1 B at 1.41 Å, 1 Li at 1.94 Å, 2 Fe at 2.02–2.05 Å
O ×1 at 0.2903 0.2738 0.8385; neighbours 1 B at 1.40 Å, 2 Fe at 1.95–2.15 Å, 1 Li at 2.00 Å
O ×1 at 0.3888 0.4688 0.4061; neighbours 1 B at 1.39 Å, 2 Fe at 2.00–2.16 Å, 1 Li at 2.01 Å
O ×1 at 0.9981 0.3367 0.3996; neighbours 1 B at 1.37 Å, 2 Li at 1.89–2.30 Å, 1 Fe at 1.96 Å
O ×1 at 0.6127 0.3457 0.9325; neighbours 1 B at 1.39 Å, 2 Fe at 1.92–2.05 Å
O ×1 at 0.3541 0.6130 0.0970; neighbours 1 B at 1.38 Å, 1 Li at 1.98 Å, 2 Fe at 2.07–2.19 Å
O ×1 at 0.6281 0.5329 0.5689; neighbours 1 B at 1.37 Å, 2 Fe at 1.98–2.02 Å
O ×1 at 0.7107 0.7038 0.1668; neighbours 1 B at 1.38 Å, 2 Fe at 2.04 Å
O ×1 at 0.0299 0.6266 0.3402; neighbours 1 B at 1.37 Å, 2 Fe at 1.95–2.10 Å
O ×1 at 0.2402 0.5025 0.9015; neighbours 1 B at 1.33 Å, 1 Fe at 1.95 Å, 1 Li at 1.99 Å
O ×1 at 0.7870 0.7909 0.8439; neighbours 1 B at 1.38 Å, 2 Fe at 2.05 Å
O ×1 at 0.8696 0.9617 0.4419; neighbours 1 B at 1.37 Å, 2 Fe at 1.98–2.02 Å
O ×1 at 0.5523 0.8549 0.3604; neighbours 1 B at 1.34 Å, 1 Fe at 1.83 Å
O ×1 at 0.9454 0.6397 0.6503; neighbours 1 B at 1.34 Å, 1 Fe at 1.83 Å
O ×1 at 0.2577 0.9921 0.1092; neighbours 1 B at 1.33 Å, 1 Fe at 1.95 Å, 1 Li at 1.98 Å
O ×1 at 0.4678 0.8683 0.6706; neighbours 1 B at 1.37 Å, 2 Fe at 1.95–2.10 Å
O ×1 at 0.1435 0.8818 0.9137; neighbours 1 B at 1.38 Å, 1 Li at 1.98 Å, 2 Fe at 2.08–2.19 Å
Volume 113.9 Å³ per formula unit, formation energy -552 kcal/mol